# Mixtures of solids and their lowest-energy products at 0 K (calculated, from a machine-learned potential)

XeF2 + Cu -> Xe + CuF2   -4.03 ± 0.08 eV
GaBr3 + PaBr5: no products of lower energy found
IrF4 + 4 Tl -> Ir + 4 TlF   -6.57 ± 0.18 eV
2 PmCl3 + 3 Sr -> 2 Pm + 3 SrCl2   -5.93 ± 0.2 eV
SnS2 + PbS2 -> S + PbSnS3   -0.15 ± 0.2 eV
Cr2Te3 + HfTe2: no products of lower energy found
3 TaBr5 + 5 La -> 3 Ta + 5 LaBr3   -27.83 ± 0.5 eV
CuSe + Mn -> Cu + MnSe   -1.48 ± 0.12 eV
MgO + Tm2O3: no products of lower energy found
GeF4 + SbF3: no products of lower energy found

---

TbF3 + ZnF2: no products of lower energy found
6 Rb2O + 3 Sn -> 3 Rb + RbSn + 2 Rb4SnO3   −419 ± 40 kJ/mol
Tm2S3 + Pd: no products of lower energy found
AgBr + PmBr3: no products of lower energy found
Tl2S + Ag: no products of lower energy found
MgTe + Sc2Te3: no products of lower energy found